# Crystal structure (computed, machine-learned potential, ±0.05 eV/atom)

### LiMg14Nb
Space group Amm2 (No. 38), 32 atoms in the conventional cell
Cell: a = 10.012 Å, b = 6.495 Å, c = 10.713 Å
Li ×2 at 0.5000 0.5000 0.6614; neighbours 10 Mg at 2.99–3.15 Å, 2 Nb at 3.25 Å
Mg ×2 at 0.0000 0.5000 0.6658; neighbours 12 Mg at 3.13–3.25 Å
Mg ×2 at 0.0000 0.0000 0.6620; neighbours 12 Mg at 3.11–3.25 Å
Mg ×4 at 0.5000 0.2436 0.9108; neighbours 8 Mg at 3.03–3.33 Å, 2 Nb at 3.11–3.15 Å, 2 Li at 3.12–3.15 Å
Mg ×4 at 0.0000 0.2470 0.9150; neighbours 12 Mg at 3.11–3.29 Å
Mg ×8 at 0.2612 0.2517 0.0906; neighbours 1 Nb at 2.97 Å, 1 Li at 2.99 Å, 10 Mg at 3.03–3.27 Å
Mg ×4 at 0.2547 0.5000 0.8405; neighbours 11 Mg at 3.06–3.25 Å, 1 Li at 3.12 Å
Mg ×4 at 0.2569 0.0000 0.8296; neighbours 11 Mg at 3.03–3.25 Å, 1 Nb at 3.06 Å
Nb ×2 at 0.5000 0.0000 0.6562; neighbours 10 Mg at 2.97–3.15 Å, 2 Li at 3.25 Å
Volume 348.3 Å³ per formula unit, formation energy 0.084 eV/atom